Lowest-energy products of mixtures of solids, 0 K (calculated)

3 CoS + 2 Cr ⟶ 3 Co + Cr2S3   -2.02 ± 0.3 eV
2 PuS2 + Tb2S3 ⟶ Pu2S3 + 2 TbS2   -0.22 ± 0.3 eV
4 P2S3 + 3 ThS2 ⟶ 2 P + 3 ThP2S6   -1.50 ± 3 eV